Relaxed crystal structures (calculated, from a machine-learned potential, ±0.05 eV per atom)

Ca2B6O11
Space group P2_1/c (No. 14), 76 atoms in the conventional cell
Cell: a = 8.533 Å, b = 10.688 Å, c = 8.590 Å, β = 111.16 °
Ca ×4 at 0.9161 0.1616 0.6396; neighbours 8 O at 2.34–2.60 Å
Ca ×4 at 0.5257 0.4917 0.7826; neighbours 8 O at 2.33–2.69 Å
B ×4 at 0.9163 0.0802 0.2662; neighbours 4 O at 1.44–1.51 Å
B ×4 at 0.7871 0.0633 0.9592; neighbours 3 O at 1.35–1.39 Å
B ×4 at 0.2147 0.3445 0.8990; neighbours 3 O at 1.36–1.38 Å
B ×4 at 0.5090 0.2503 0.4879; neighbours 4 O at 1.44–1.59 Å
B ×4 at 0.2603 0.3843 0.3792; neighbours 4 O at 1.44–1.48 Å
B ×4 at 0.6960 0.2374 0.3068; neighbours 4 O at 1.42–1.50 Å
O ×4 at 0.4295 0.6985 0.3458; neighbours 2 B at 1.42–1.44 Å, 1 Ca at 2.41 Å
O ×4 at 0.6445 0.1949 0.4451; neighbours 2 B at 1.46–1.48 Å, 2 Ca at 2.34–2.43 Å
O ×4 at 0.3861 0.1349 0.4709; neighbours 2 B at 1.38–1.59 Å, 2 Ca at 2.50–2.69 Å
O ×4 at 0.7238 0.3762 0.3062; neighbours 2 B at 1.39–1.50 Å, 2 Ca at 2.44–2.57 Å
O ×4 at 0.1747 0.4650 0.2353; neighbours 2 B at 1.45 Å, 2 Ca at 2.46–2.66 Å
O ×4 at 0.8626 0.1811 0.3455; neighbours 2 B at 1.44–1.47 Å, 2 Ca at 2.41–2.60 Å
O ×4 at 0.9005 0.1187 0.0951; neighbours 2 B at 1.35–1.49 Å, 1 Ca at 2.37 Å
O ×4 at 0.1539 0.2737 0.3625; neighbours 2 B at 1.36–1.47 Å, 1 Ca at 2.34 Å
O ×4 at 0.2806 0.0507 0.0377; neighbours 2 B at 1.35–1.48 Å, 1 Ca at 2.41 Å
O ×4 at 0.4199 0.1529 0.8733; neighbours 2 B at 1.44 Å, 1 Ca at 2.33 Å
O ×4 at 0.1016 0.0579 0.3618; neighbours 2 B at 1.38–1.51 Å, 1 Ca at 2.35 Å
Volume 182.7 Å³ per formula unit, formation energy -56.84 eV per formula unit

---

AlC2N2Br5O6
Space group P1 (No. 1), 16 atoms in the conventional cell
Cell: a = 4.675 Å, b = 5.690 Å, c = 11.995 Å, α = 96.61 °, β = 98.16 °, γ = 93.12 °
Al ×1 at 0.1337 0.9775 0.0244; neighbours 4 O at 1.71–1.81 Å
C ×1 at 0.3532 0.6578 0.4375; neighbours 1 N at 1.16 Å, 1 Br at 1.78 Å
C ×1 at 0.8234 0.2962 0.5593; neighbours 1 N at 1.16 Å, 1 Br at 1.86 Å
Br ×1 at 0.0112 0.0882 0.2686; neighbours 1 O at 1.81 Å
Br ×1 at 0.5060 0.6037 0.3104; neighbours 1 C at 1.78 Å
Br ×1 at 0.9036 0.5548 0.6714; neighbours 1 O at 1.68 Å, 1 C at 1.86 Å
Br ×1 at 0.2517 0.0440 0.7867; neighbours 1 O at 1.81 Å
Br ×1 at 0.5948 0.5986 0.9835; neighbours 3 O at 1.59–1.71 Å
N ×1 at 0.2555 0.6870 0.5213; neighbours 1 C at 1.16 Å
N ×1 at 0.7689 0.1333 0.4903; neighbours 1 C at 1.16 Å
O ×1 at 0.2315 0.1264 0.1582; neighbours 1 Al at 1.71 Å, 1 Br at 1.81 Å
O ×1 at 0.6943 0.4957 0.7694; neighbours 1 Br at 1.68 Å
O ×1 at 0.7547 0.8775 0.9896; neighbours 1 Br at 1.71 Å, 1 Al at 1.81 Å
O ×1 at 0.2314 0.1718 0.9309; neighbours 1 Al at 1.75 Å, 1 Br at 1.81 Å
O ×1 at 0.7235 0.5020 0.0985; neighbours 1 Br at 1.59 Å
O ×1 at 0.2627 0.6855 0.0001; neighbours 1 Br at 1.69 Å, 1 Al at 1.80 Å
Volume 312.9 Å³ per formula unit, formation energy -1.01 eV per formula unit

---

Na4In3NbP6O24
Space group P1 (No. 1), 114 atoms in the conventional cell
Cell: a = 8.822 Å, b = 8.842 Å, c = 22.144 Å, α = 90.09 °, β = 90.07 °, γ = 119.92 °
Na: neighbours 5 to 9 O at 2.31–3.02 Å
Nb: neighbours 6 O at 1.92–2.02 Å
In: neighbours 6 O at 2.02–2.25 Å
P: neighbours 4 O at 1.49–1.58 Å
O: neighbours 1 P at 1.49–1.58 Å, 0 to 1 In at 2.02–2.25 Å, 0 to 3 Na at 2.31–3.02 Å, 0 to 1 Nb at 1.92–2.02 Å
Volume 499.0 Å³ per formula unit, formation energy -94.81 eV per formula unit

---

CoHfO3
Space group Pnma (No. 62), 20 atoms in the conventional cell
Cell: a = 5.394 Å, b = 7.763 Å, c = 5.344 Å
Hf ×4 at 0.0000 0.0000 0.5000; neighbours 6 O at 2.07–2.11 Å
Co ×4 at 0.5319 0.2500 0.4876; neighbours 4 O at 2.01–2.13 Å
O ×4 at 0.0887 0.7500 0.6241; neighbours 2 Co at 2.05–2.13 Å, 2 Hf at 2.11 Å
O ×8 at 0.1669 0.5677 0.1637; neighbours 1 Co at 2.01 Å, 2 Hf at 2.07 Å
Volume 55.9 Å³ per formula unit, formation energy -13.57 eV per formula unit

---

AgH3CN2
Space group Pbcm (No. 57), 28 atoms in the conventional cell
Cell: a = 3.799 Å, b = 15.564 Å, c = 5.298 Å
Ag ×4 at 0.7382 0.4739 0.2500; neighbours 1 C at 2.04 Å, 1 N at 2.12 Å
H ×8 at 0.9999 0.3250 0.0955; neighbours 1 N at 1.02 Å
H ×4 at 0.6420 0.3009 0.2500; neighbours 1 N at 1.02 Å
C ×4 at 0.6572 0.6032 0.2500; neighbours 1 N at 1.17 Å, 1 Ag at 2.04 Å
N ×4 at 0.6262 0.6777 0.2500; neighbours 1 C at 1.17 Å
N ×4 at 0.8550 0.3407 0.2500; neighbours 3 H at 1.02 Å, 1 Ag at 2.12 Å
Volume 78.3 Å³ per formula unit, formation energy -0.06 eV per formula unit

---

Y3Ni8Al
Space group P1 (No. 1), 24 atoms in the conventional cell
Cell: a = 4.970 Å, b = 4.973 Å, c = 17.235 Å, α = 89.80 °, β = 89.77 °, γ = 60.17 °
Y ×1 at 0.3325 0.3369 0.2601; neighbours 9 Ni at 2.64–2.88 Å, 3 Al at 3.03 Å, 3 Y at 4.34–4.36 Å
Y ×1 at 0.6604 0.6589 0.7601; neighbours 9 Ni at 2.63–2.91 Å, 3 Al at 3.02–3.05 Å, 3 Y at 4.27–4.39 Å
Y ×1 at 0.3369 0.3374 0.9493; neighbours 12 Ni at 2.70–3.38 Å, 6 Y at 3.24–4.39 Å
Y ×1 at 0.6672 0.6652 0.4494; neighbours 12 Ni at 2.70–3.38 Å, 6 Y at 3.25–4.36 Å
Y ×1 at 0.6686 0.6694 0.0377; neighbours 1 Al at 2.86 Å, 12 Ni at 2.91–3.00 Å, 3 Y at 3.24–3.26 Å
Y ×1 at 0.3326 0.3313 0.5378; neighbours 1 Al at 2.86 Å, 12 Ni at 2.91–2.99 Å, 3 Y at 3.25 Å
Al ×1 at 0.3253 0.3225 0.7037; neighbours 9 Ni at 2.78–3.03 Å, 4 Y at 2.86–3.05 Å
Al ×1 at 0.6666 0.6728 0.2037; neighbours 9 Ni at 2.80–3.02 Å, 4 Y at 2.86–3.04 Å
Ni ×1 at 0.8342 0.8332 0.6265; neighbours 6 Ni at 2.45–2.60 Å, 4 Y at 2.74–3.38 Å, 2 Al at 2.82 Å
Ni ×1 at 0.1651 0.1662 0.1259; neighbours 6 Ni at 2.44–2.60 Å, 4 Y at 2.74–3.38 Å, 2 Al at 2.82–2.84 Å
Ni ×1 at 0.6732 0.1661 0.1261; neighbours 6 Ni at 2.44–2.60 Å, 4 Y at 2.73–3.38 Å, 2 Al at 2.80–2.84 Å
Ni ×1 at 0.8438 0.3261 0.8881; neighbours 6 Ni at 2.40–2.73 Å, 4 Y at 2.63–2.97 Å
Ni ×1 at 0.3262 0.8438 0.8882; neighbours 6 Ni at 2.40–2.73 Å, 4 Y at 2.63–2.97 Å
Ni ×1 at 0.8348 0.3248 0.6258; neighbours 6 Ni at 2.45–2.60 Å, 4 Y at 2.73–3.37 Å, 2 Al at 2.78–2.87 Å
Ni ×1 at 0.8410 0.8413 0.8861; neighbours 6 Ni at 2.42–2.66 Å, 4 Y at 2.68–3.00 Å
Ni ×1 at 0.1632 0.1607 0.3877; neighbours 6 Ni at 2.41–2.72 Å, 4 Y at 2.65–2.98 Å
Ni ×1 at 0.1627 0.6763 0.3877; neighbours 6 Ni at 2.41–2.71 Å, 4 Y at 2.64–2.98 Å
Ni ×1 at 0.6779 0.1607 0.3873; neighbours 6 Ni at 2.41–2.70 Å, 4 Y at 2.65–2.99 Å
Ni ×1 at 0.9986 0.9980 0.5058; neighbours 6 Ni at 2.47–2.51 Å, 6 Y at 2.92–3.04 Å
Ni ×1 at 0.0010 0.0020 0.0057; neighbours 6 Ni at 2.46–2.51 Å, 6 Y at 2.91–3.04 Å
Ni ×1 at 0.9979 0.9974 0.7527; neighbours 6 Ni at 2.60–2.73 Å, 3 Y at 2.86–2.91 Å, 3 Al at 2.93–3.03 Å
Ni ×1 at 0.9995 0.0010 0.2528; neighbours 6 Ni at 2.60–2.72 Å, 3 Y at 2.87 Å, 3 Al at 2.97–3.02 Å
Ni ×1 at 0.1647 0.6746 0.1260; neighbours 6 Ni at 2.45–2.60 Å, 4 Y at 2.73–3.38 Å, 2 Al at 2.81–2.83 Å
Ni ×1 at 0.3261 0.8334 0.6257; neighbours 6 Ni at 2.45–2.60 Å, 4 Y at 2.73–3.37 Å, 2 Al at 2.78–2.87 Å
Volume 184.8 Å³ per formula unit, formation energy -3.17 eV per formula unit